## Relaxed crystal structures (calculated, ±0.05 eV/atom)

MgH24P4N8O8
Space group P1 (No. 1), 45 atoms in the conventional cell
Cell: a = 6.769 Å, b = 7.655 Å, c = 10.341 Å, α = 102.05 °, β = 98.04 °, γ = 113.79 °
Mg ×1 at 0.3328 0.8814 0.4187; neighbours 2 O at 2.02–2.05 Å
P ×1 at 0.8520 0.0844 0.5882; neighbours 2 O at 1.51 Å, 1 N at 1.65 Å, 1 P at 2.20 Å
P ×1 at 0.6000 0.9260 0.9765; neighbours 2 O at 1.50–1.52 Å, 1 N at 1.66 Å, 1 P at 2.18 Å
P ×1 at 0.8777 0.8044 0.5179; neighbours 2 O at 1.51 Å, 1 N at 1.67 Å, 1 P at 2.20 Å
P ×1 at 0.5512 0.1912 0.9767; neighbours 2 O at 1.50 Å, 1 N at 1.67 Å, 1 P at 2.18 Å
H ×1 at 0.9141 0.1200 0.8147; neighbours 1 N at 1.03 Å
H ×1 at 0.8445 0.0283 0.1861; neighbours 1 N at 1.01 Å
H ×1 at 0.8785 0.8009 0.2945; neighbours 1 N at 1.01 Å
H ×1 at 0.2747 0.0304 0.7786; neighbours 1 N at 1.01 Å
H ×1 at 0.1512 0.2386 0.7711; neighbours 1 N at 1.02 Å
H ×1 at 0.5754 0.9157 0.1962; neighbours 1 N at 1.02 Å
H ×1 at 0.6213 0.7102 0.3185; neighbours 1 N at 1.02 Å
H ×1 at 0.5162 0.1479 0.7478; neighbours 1 N at 1.02 Å
H ×1 at 0.4682 0.6188 0.6117; neighbours 1 N at 1.03 Å
H ×1 at 0.0504 0.4028 0.0400; neighbours 1 N at 1.04 Å
H ×1 at 0.5587 0.2310 0.2608; neighbours 1 N at 1.03 Å
H ×1 at 0.0845 0.6951 0.8827; neighbours 1 N at 1.03 Å
H ×1 at 0.2579 0.6842 0.6066; neighbours 1 N at 1.03 Å
H ×1 at 0.2853 0.3662 0.0735; neighbours 1 N at 1.04 Å
H ×1 at 0.7809 0.2567 0.3817; neighbours 1 N at 1.03 Å
H ×1 at 0.8732 0.7611 0.8903; neighbours 1 N at 1.04 Å
H ×1 at 0.1992 0.4461 0.5897; neighbours 1 N at 1.04 Å
H ×1 at 0.2899 0.5565 0.0114; neighbours 1 N at 1.03 Å
H ×1 at 0.6523 0.3984 0.4181; neighbours 1 N at 1.03 Å
H ×1 at 0.8447 0.5343 0.9052; neighbours 1 N at 1.04 Å
H ×1 at 0.3443 0.6277 0.7425; neighbours 1 N at 1.04 Å
H ×1 at 0.2635 0.5664 0.1697; neighbours 1 N at 1.04 Å
H ×1 at 0.7963 0.4361 0.3045; neighbours 1 N at 1.02 Å
H ×1 at 0.8524 0.5906 0.7546; neighbours 1 N at 1.02 Å
N ×1 at 0.9849 0.1986 0.7507; neighbours 2 H at 1.02 Å, 1 P at 1.65 Å
N ×1 at 0.6852 0.9303 0.1360; neighbours 2 H at 1.01 Å, 1 P at 1.66 Å
N ×1 at 0.7792 0.7258 0.3489; neighbours 2 H at 1.01 Å, 1 P at 1.67 Å
N ×1 at 0.4225 0.1548 0.8161; neighbours 2 H at 1.01 Å, 1 P at 1.67 Å
N ×1 at 0.3184 0.5923 0.6372; neighbours 4 H at 1.03 Å
N ×1 at 0.2229 0.4700 0.0729; neighbours 4 H at 1.03 Å
N ×1 at 0.6958 0.3260 0.3402; neighbours 4 H at 1.02 Å
N ×1 at 0.9138 0.6439 0.8583; neighbours 4 H at 1.02–1.04 Å
O ×1 at 0.6066 0.0265 0.5776; neighbours 1 P at 1.52 Å, 1 Mg at 2.02 Å
O ×1 at 0.7813 0.9356 0.9055; neighbours 1 P at 1.50 Å
O ×1 at 0.1227 0.8486 0.5461; neighbours 1 P at 1.52 Å, 1 Mg at 2.05 Å
O ×1 at 0.4008 0.2001 0.0692; neighbours 1 P at 1.50 Å
O ×1 at 0.9634 0.2137 0.5030; neighbours 1 P at 1.51 Å
O ×1 at 0.3745 0.7443 0.9166; neighbours 1 P at 1.52 Å
O ×1 at 0.7314 0.6461 0.5743; neighbours 1 P at 1.51 Å
O ×1 at 0.7767 0.3669 0.0080; neighbours 1 P at 1.51 Å
Volume 464.2 Å³ per formula unit, formation energy -0.819 eV/atom

Pd2Zn
Space group Pnma (No. 62), 12 atoms in the conventional cell
Cell: a = 5.304 Å, b = 4.135 Å, c = 7.704 Å
Zn ×4 at 0.3156 0.2500 0.9013; neighbours 10 Pd at 2.56–2.87 Å
Pd ×4 at 0.8274 0.2500 0.9303; neighbours 5 Zn at 2.56–2.72 Å, 8 Pd at 2.74–3.00 Å
Pd ×4 at 0.9593 0.2500 0.2747; neighbours 5 Zn at 2.58–2.87 Å, 8 Pd at 2.68–3.00 Å
Volume 42.2 Å³ per formula unit, formation energy -0.516 eV/atom

Os2SiSb
Space group Cm (No. 8), 8 atoms in the conventional cell
Cell: a = 6.367 Å, b = 5.897 Å, c = 3.867 Å, β = 114.78 °
Si ×2 at 0.4142 0.5000 0.3006; neighbours 6 Os at 2.51–2.63 Å, 2 Sb at 2.95 Å
Sb ×2 at 0.9362 0.5000 0.3374; neighbours 6 Os at 2.59 Å, 2 Si at 2.95 Å
Os ×4 at 0.5748 0.2602 0.9310; neighbours 3 Si at 2.51–2.63 Å, 3 Sb at 2.59 Å, 4 Os at 2.83–3.19 Å
Volume 65.9 Å³ per formula unit, formation energy 0.361 eV/atom


## FeH5PNO4F polymorphs (±8 kJ/mol)

A) P1, 138.7 Å³ per formula unit, energy above the lowest 774.7 kJ/mol
   Fe: 1 F at 1.88–1.90 Å, 4 to 5 O at 2.00–2.41 Å
   P: 3 H at 1.38–1.40 Å, 1 O at 1.53 Å
   H: 0 to 1 P at 1.38–1.40 Å, 0 to 1 O at 0.96–0.99 Å
   N: 2 O at 1.25–1.27 Å
   O: 0 to 2 H at 0.96–0.99 Å, 0 to 2 Fe at 2.00–2.41 Å, 0 to 1 P at 1.53 Å, 0 to 1 N at 1.25–1.27 Å
   F: 1 Fe at 1.88–1.90 Å
B) P1, 124.3 Å³ per formula unit, energy above the lowest 0.0 kJ/mol
   Fe: 5 O at 2.00–2.34 Å, 1 F at 2.05 Å
   P: 4 O at 1.50–1.61 Å
   H: 0 to 1 N at 1.02–1.04 Å, 0 to 1 O at 1.00 Å
   N: 4 H at 1.02–1.04 Å
   O: 1 P at 1.50–1.61 Å, 0 to 1 H at 1.00 Å, 0 to 2 Fe at 2.00–2.34 Å
   F: 1 Fe at 2.05 Å


## H8N2O polymorphs (±7 kJ/mol)

a) Pc, 87.7 Å³ per formula unit, energy above the lowest 0.0 kJ/mol; a = 4.508 Å, b = 8.018 Å, c = 10.323 Å, β = 109.9 °
   H: 0 to 1 O at 0.98 Å, 0 to 1 N at 1.01 Å
   N: 3 H at 1.01 Å
   O: 2 H at 0.98 Å
b) Pnma, 78.5 Å³ per formula unit, energy above the lowest 39.6 kJ/mol; a = 8.744 Å, b = 4.607 Å, c = 7.789 Å
   H: 0 to 1 O at 0.96 Å, 0 to 1 N at 1.02–1.06 Å
   N: 3 to 4 H at 1.02–1.06 Å
   O: 1 H at 0.96 Å
c) P2_1/c, 90.9 Å³ per formula unit, energy above the lowest 208.6 kJ/mol; a = 4.525 Å, b = 8.952 Å, c = 9.024 Å, β = 96.0 °
   H: 0 to 1 N at 1.01 Å, 0 to 1 O at 0.98 Å
   N: 2 H at 1.01 Å, 1 N at 1.44 Å
   O: 2 H at 0.98 Å


## H5PNO3F polymorphs (±1.7 kcal/mol)

1) P-1, 97.0 Å³ per formula unit, energy above the lowest 0.0 kcal/mol; a = 7.344 Å, b = 7.444 Å, c = 7.708 Å, α = 84.7 °, β = 85.1 °, γ = 67.8 °
   P: 3 O at 1.48–1.56 Å, 1 F at 1.57 Å
   H: 0 to 1 N at 1.02 Å, 0 to 1 O at 1.00 Å
   N: 4 H at 1.02 Å
   O: 0 to 1 H at 1.00 Å, 1 P at 1.48–1.56 Å
   F: 1 P at 1.57 Å
2) P2_1/c, 101.8 Å³ per formula unit, energy above the lowest 0.4 kcal/mol; a = 7.378 Å, b = 15.490 Å, c = 8.638 Å, β = 124.4 °
   P: 3 O at 1.49–1.56 Å, 1 F at 1.56 Å
   H: 0 to 1 O at 1.01 Å, 0 to 1 N at 1.02–1.03 Å
   N: 4 H at 1.02–1.03 Å
   O: 0 to 1 H at 1.01 Å, 1 P at 1.49–1.56 Å
   F: 1 P at 1.56 Å


## Mixtures of solids and their lowest-energy products at 0 K

NH3 + 2 Sm -> SmH3 + SmN
Formation energies (kcal/mol): NH3 -28; Sm 0; SmH3 -57; SmN -76.
ΔE = 1×(-57) + 1×(-76) − 1×(-28) − 2×(0) = -105 ± 12 kcal/mol

AsCl5 + LaCl3: no products of lower energy found

Nd2Te3 + RuTe2: no products of lower energy found

3 ThO2 + 4 Tm -> 3 Th + 2 Tm2O3
Formation energies (kcal/mol): ThO2 -295.0; Tm 0.0; Th 0.0; Tm2O3 -454.3.
ΔE = 3×(0.0) + 2×(-454.3) − 3×(-295.0) − 4×(0.0) ≈ -24 ± 6 kcal/mol

2 Na2Te + 3 Cs -> CsNa2 + 2 CsNaTe
Formation energies (kcal/mol): Na2Te -76.8; Cs 0.0; CsNa2 -0.3; CsNaTe -85.0.
ΔE = 1×(-0.3) + 2×(-85.0) − 2×(-76.8) − 3×(0.0) ≈ -17 ± 8 kcal/mol

TbBr3 + YbBr3: no products of lower energy found

In2O3 + K2O -> 2 KInO2
Formation energies (kcal/mol): In2O3 -222; K2O -84; KInO2 -174.
ΔE = 2×(-174) − 1×(-222) − 1×(-84) = -42 ± 3 kcal/mol

H2O + TcO2: no products of lower energy found

TlF3 + ZnF2: no products of lower energy found

AsBr3 + NaBr: no products of lower energy found


## H6N4O9 polymorphs (±12 kJ/mol)

a) P2_1, 197.1 Å³ per formula unit, energy above the lowest 0.0 kJ/mol; a = 4.981 Å, b = 11.075 Å, c = 7.191 Å, β = 96.4 °
   H: 0 to 1 O at 1.00 Å, 0 to 1 N at 1.02 Å
   N: 0 to 4 H at 1.02 Å, 0 to 3 O at 1.20–1.36 Å
   O: 0 to 1 H at 1.00 Å, 1 N at 1.20–1.36 Å
b) P2_1, 202.2 Å³ per formula unit, energy above the lowest 486.6 kJ/mol; a = 4.962 Å, b = 12.157 Å, c = 6.706 Å, β = 91.0 °
   H: 0 to 1 O at 0.97–1.00 Å, 0 to 1 N at 1.03 Å
   N: 0 to 1 H at 1.03 Å, 0 to 3 O at 1.19–1.42 Å
   O: 0 to 1 H at 0.97–1.00 Å, 1 N at 1.19–1.42 Å
c) P2_1, 194.8 Å³ per formula unit, energy above the lowest 11.9 kJ/mol; a = 4.486 Å, b = 15.252 Å, c = 5.701 Å, β = 92.7 °
   H: 0 to 1 N at 1.02 Å, 0 to 1 O at 0.99–1.01 Å
   N: 0 to 4 H at 1.02 Å, 0 to 3 O at 1.20–1.36 Å
   O: 1 N at 1.20–1.36 Å, 0 to 1 H at 0.99–1.01 Å
d) P2_1, 208.5 Å³ per formula unit, energy above the lowest 486.5 kJ/mol; a = 4.903 Å, b = 12.665 Å, c = 6.722 Å, β = 92.6 °
   H: 0 to 1 O at 0.97–1.00 Å, 0 to 1 N at 1.03 Å
   N: 0 to 1 H at 1.03 Å, 0 to 3 O at 1.19–1.42 Å
   O: 0 to 1 H at 0.97–1.00 Å, 1 N at 1.19–1.42 Å
e) P2_1, 195.8 Å³ per formula unit, energy above the lowest 465.2 kJ/mol; a = 4.123 Å, b = 14.012 Å, c = 6.781 Å, β = 91.4 °
   H: 0 to 1 O at 0.97–1.00 Å, 0 to 1 N at 1.03 Å
   N: 0 to 1 H at 1.03 Å, 0 to 3 O at 1.20–1.43 Å
   O: 0 to 1 H at 0.97–1.00 Å, 1 N at 1.20–1.43 Å
f) P1, 193.6 Å³ per formula unit, energy above the lowest 2.7 kJ/mol; a = 5.024 Å, b = 5.545 Å, c = 13.918 Å, α = 90.3 °, β = 90.2 °, γ = 93.3 °
   H: 0 to 1 N at 1.02 Å, 0 to 1 O at 0.99–1.04 Å
   N: 0 to 4 H at 1.02 Å, 0 to 3 O at 1.20–1.37 Å
   O: 1 N at 1.20–1.37 Å, 0 to 1 H at 0.99–1.04 Å
g) P2_1, 209.5 Å³ per formula unit, energy above the lowest 116.7 kJ/mol; a = 4.802 Å, b = 13.191 Å, c = 6.677 Å, β = 97.8 °
   H: 0 to 1 O at 0.99 Å, 0 to 1 N at 1.01 Å
   N: 0 to 3 H at 1.01 Å, 0 to 3 O at 1.20–1.36 Å
   O: 0 to 1 H at 0.99 Å, 1 N at 1.20–1.36 Å